# Relaxed crystal structures (computed, ±0.07 eV/atom)

### UCuAs2
Space group P4/nmm (No. 129), 8 atoms in the conventional cell, origin choice 2
Cell: a = 3.920 Å, c = 9.666 Å
U ×2 at 0.7500 0.7500 0.2323; neighbours 8 As at 2.95–2.98 Å, 4 Cu at 3.25 Å, 4 U at 3.92 Å
Cu ×2 at 0.7500 0.2500 0.5000; neighbours 4 As at 2.51 Å, 4 Cu at 2.77 Å, 4 U at 3.25 Å
As ×2 at 0.7500 0.7500 0.6625; neighbours 4 Cu at 2.51 Å, 4 U at 2.95 Å
As ×2 at 0.2500 0.7500 0.0000; neighbours 4 As at 2.77 Å, 4 U at 2.98 Å
Volume 74.3 Å³ per formula unit, formation energy -0.756 eV/atom
Same arrangement of atoms: YAgSb2, UPdAs2, ErCuAs2, TbCuAs2

---

### U4Cr7Si
Space group P-3m1 (No. 164), 12 atoms in the conventional cell
Cell: a = 5.178 Å, c = 8.063 Å
U ×2 at 0.3333 0.6667 0.9215; neighbours 4 U at 2.78–3.25 Å, 12 Cr at 2.94–3.06 Å
U ×2 at 0.6667 0.3333 0.4232; neighbours 4 U at 2.78–3.24 Å, 9 Cr at 2.94–3.01 Å, 3 Si at 3.05 Å
Cr ×6 at 0.8300 0.1700 0.7496; neighbours 1 Si at 2.52 Å, 5 Cr at 2.53–2.64 Å, 6 U at 2.94–3.03 Å
Cr ×1 at 0.0000 0.0000 0.0000; neighbours 6 Cr at 2.53 Å, 6 U at 3.06 Å
Si ×1 at 0.0000 0.0000 0.5000; neighbours 6 Cr at 2.52 Å, 6 U at 3.05 Å
Volume 187.2 Å³ per formula unit, formation energy 0.068 eV/atom

---

### LuAgHg2
Space group Fm-3m (No. 225), 16 atoms in the conventional cell
Cell: a = 6.869 Å
Lu ×4 at 0.0000 0.5000 0.0000; neighbours 8 Hg at 2.97 Å, 6 Ag at 3.43 Å
Ag ×4 at 0.5000 0.5000 0.0000; neighbours 8 Hg at 2.97 Å, 6 Lu at 3.43 Å
Hg ×8 at 0.7500 0.7500 0.7500; neighbours 4 Ag at 2.97 Å, 4 Lu at 2.97 Å
Volume 81.0 Å³ per formula unit, formation energy -0.408 eV/atom
Same arrangement of atoms: SrAcHg2, CaYbIn2, Li2TlSn, ErCdHg2